Lowest-energy products of mixtures of solids, 0 K (computed)

NbCl5 + Ru: no products of lower energy found

VCl5 + LiCl: no products of lower energy found

IrF3 + NaF: no products of lower energy found
Nd2S3 + Cr2S3 = 2 NdCrS3   -7 ± 5 kcal/mol
PrN + TbN: no products of lower energy found
B2S3 + 2 Ga = 2 B + Ga2S3   -34 ± 6 kcal/mol
2 Bi2Te3 + 5 Pd = PdTe2 + 4 PdBiTe   -90 ± 13 kcal/mol
As2O3 + 2 Dy = 2 As + Dy2O3   -288 ± 3 kcal/mol
Ce2Te3 + ZrTe2: no products of lower energy found
IrSe2 + 4 Cu = Ir + 2 Cu2Se   -3 ± 6 kcal/mol

YbBr3 + PrBr3: no products of lower energy found

Li2S + La2S3: no products of lower energy found

PCl5 + CdCl2: no products of lower energy found

BiF3 + Cu: no products of lower energy found

3 SmF3 + Y -> 3 SmF2 + YF3
Formation energies (eV): SmF3 -17.545; Y 0.000; SmF2 -12.239; YF3 -17.974.
ΔE = 3×(-12.239) + 1×(-17.974) − 3×(-17.545) − 1×(0.000) ≈ -2.06 ± 0.3 eV

ThBr4 + 4 Rb -> Th + 4 RbBr
Formation energies (eV): ThBr4 -9.809; Rb 0.000; Th 0.000; RbBr -4.027.
ΔE = 1×(0.000) + 4×(-4.027) − 1×(-9.809) − 4×(0.000) ≈ -6.30 ± 0.18 eV

CdI2 + SnI2: no products of lower energy found

2 PuSe2 + Rh2Se3 -> Pu2Se3 + 2 RhSe2
Formation energies (eV): PuSe2 -5.06; Rh2Se3 -2.53; Pu2Se3 -9.86; RhSe2 -1.51.
ΔE = 1×(-9.86) + 2×(-1.51) − 2×(-5.06) − 1×(-2.53) = -0.23 ± 0.3 eV

CoI2 + Cd -> Co + CdI2
Formation energies (eV): CoI2 -0.90; Cd 0.00; Co 0.00; CdI2 -2.13.
ΔE = 1×(0.00) + 1×(-2.13) − 1×(-0.90) − 1×(0.00) = -1.23 ± 0.08 eV

CF4 + 2 Mn -> C + 2 MnF2
Formation energies (eV): CF4 -9.983; Mn 0.000; C 0.000; MnF2 -8.967.
ΔE = 1×(0.000) + 2×(-8.967) − 1×(-9.983) − 2×(0.000) ≈ -7.95 ± 0.14 eV